## Relaxed crystal structures (computed, machine-learned potential, ±0.05 eV per atom)

Sm4Rh6Pb19
Space group P1 (No. 1), 29 atoms in the conventional cell
Cell: a = 9.133 Å, b = 9.485 Å, c = 9.876 Å, α = 99.72 °, β = 112.06 °, γ = 106.11 °
Sm ×1 at 0.1148 0.1385 0.3237; neighbours 1 Rh at 2.92 Å, 11 Pb at 3.28–4.01 Å, 2 Sm at 4.07–4.68 Å
Sm ×1 at 0.6202 0.6435 0.5876; neighbours 5 Rh at 3.04–3.59 Å, 9 Pb at 3.14–3.51 Å, 1 Sm at 4.33 Å
Sm ×1 at 0.9505 0.2764 0.9437; neighbours 2 Rh at 2.77–3.05 Å, 9 Pb at 3.23–3.72 Å, 2 Sm at 4.07–4.28 Å
Sm ×1 at 0.1520 0.9270 0.8797; neighbours 10 Pb at 3.33–3.65 Å, 3 Sm at 4.28–4.68 Å
Rh ×1 at 0.2060 0.4467 0.5192; neighbours 6 Pb at 2.74–3.03 Å, 2 Sm at 2.92–3.46 Å, 1 Rh at 3.18 Å
Rh ×1 at 0.7034 0.5310 0.3039; neighbours 7 Pb at 2.73–2.98 Å, 2 Rh at 2.94–3.14 Å, 1 Sm at 3.26 Å
Rh ×1 at 0.5373 0.7565 0.3019; neighbours 7 Pb at 2.74–3.21 Å, 2 Rh at 2.83–2.94 Å, 1 Sm at 3.09 Å
Rh ×1 at 0.6937 0.4052 0.9841; neighbours 7 Pb at 2.73–3.35 Å, 1 Sm at 3.05 Å, 2 Rh at 3.13–3.14 Å
Rh ×1 at 0.3409 0.7681 0.4639; neighbours 6 Pb at 2.71–2.80 Å, 2 Rh at 2.83–3.18 Å, 1 Sm at 3.04 Å
Rh ×1 at 0.7453 0.3347 0.6881; neighbours 6 Pb at 2.74–3.06 Å, 2 Sm at 2.77–3.59 Å, 1 Rh at 3.13 Å
Pb ×1 at 0.3226 0.9143 0.2379; neighbours 2 Rh at 2.74–2.80 Å, 5 Pb at 3.22–3.51 Å, 2 Sm at 3.33–3.42 Å
Pb ×1 at 0.6413 0.0130 0.6143; neighbours 3 Rh at 2.71–3.21 Å, 7 Pb at 3.33–3.64 Å, 2 Sm at 3.35–3.42 Å
Pb ×1 at 0.8887 0.3616 0.2588; neighbours 3 Rh at 2.73–2.84 Å, 6 Pb at 3.09–3.65 Å, 2 Sm at 3.32–3.37 Å
Pb ×1 at 0.9553 0.5541 0.5947; neighbours 3 Rh at 2.85–3.03 Å, 6 Pb at 3.14–3.43 Å, 2 Sm at 3.37–3.60 Å
Pb ×1 at 0.6333 0.6743 0.0708; neighbours 3 Rh at 2.80–2.83 Å, 7 Pb at 3.07–3.49 Å
Pb ×1 at 0.3957 0.3157 0.0316; neighbours 2 Rh at 2.86–2.93 Å, 6 Pb at 3.14–3.61 Å, 2 Sm at 3.44–3.72 Å
Pb ×1 at 0.8199 0.9242 0.9475; neighbours 5 Pb at 3.16–3.57 Å, 4 Sm at 3.23–3.51 Å
Pb ×1 at 0.0335 0.2604 0.6464; neighbours 2 Rh at 2.81–3.06 Å, 5 Pb at 3.14–3.56 Å, 2 Sm at 3.29–3.61 Å
Pb ×1 at 0.5523 0.2810 0.3814; neighbours 2 Rh at 2.74–2.78 Å, 7 Pb at 3.25–3.65 Å, 2 Sm at 3.44–3.63 Å
Pb ×1 at 0.0062 0.7066 0.2792; neighbours 3 Rh at 2.73–3.35 Å, 6 Pb at 3.09–3.37 Å, 1 Sm at 3.84 Å
Pb ×1 at 0.8812 0.8582 0.5039; neighbours 2 Rh at 2.78–2.98 Å, 6 Pb at 3.10–3.50 Å, 3 Sm at 3.14–4.01 Å
Pb ×1 at 0.3688 0.7277 0.7414; neighbours 2 Rh at 2.74–2.76 Å, 6 Pb at 3.23–3.57 Å, 2 Sm at 3.38–3.55 Å
Pb ×1 at 0.5641 0.0902 0.9461; neighbours 1 Rh at 2.79 Å, 7 Pb at 3.14–3.60 Å, 2 Sm at 3.40–3.49 Å
Pb ×1 at 0.4523 0.3539 0.6952; neighbours 3 Rh at 2.73–2.76 Å, 4 Pb at 3.10–3.61 Å, 2 Sm at 3.30–3.55 Å
Pb ×1 at 0.2554 0.6036 0.9859; neighbours 1 Rh at 2.97 Å, 6 Pb at 3.07–3.35 Å, 2 Sm at 3.38–3.65 Å
Pb ×1 at 0.2695 0.0002 0.6051; neighbours 1 Rh at 2.77 Å, 6 Pb at 3.10–3.37 Å, 2 Sm at 3.28–3.38 Å
Pb ×1 at 0.7112 0.0325 0.2778; neighbours 1 Rh at 2.76 Å, 8 Pb at 3.17–3.64 Å, 1 Sm at 3.37 Å
Pb ×1 at 0.2828 0.4867 0.2744; neighbours 3 Rh at 2.77–2.83 Å, 3 Sm at 3.16–3.43 Å, 4 Pb at 3.18–3.52 Å
Pb ×1 at 0.9019 0.6142 0.9120; neighbours 2 Rh at 2.73 Å, 5 Pb at 3.07–3.49 Å, 3 Sm at 3.35–3.40 Å
Volume 725.0 Å³ per formula unit, formation energy -6.99 eV per formula unit

TmRh2Pb
Space group Fm-3m (No. 225), 16 atoms in the conventional cell
Cell: a = 6.574 Å
Tm ×4 at 0.0000 0.0000 0.5000; neighbours 8 Rh at 2.85 Å, 6 Pb at 3.29 Å, 12 Tm at 4.65 Å
Rh ×8 at 0.7500 0.7500 0.7500; neighbours 4 Tm at 2.85 Å, 4 Pb at 2.85 Å, 6 Rh at 3.29 Å
Pb ×4 at 0.0000 0.0000 0.0000; neighbours 8 Rh at 2.85 Å, 6 Tm at 3.29 Å
Volume 71.0 Å³ per formula unit, formation energy -2.70 eV per formula unit
Same arrangement of atoms: HoPt2In, LaPmIr2, LiHoAu2, SmAg2In

YRh2Pb
Space group Fm-3m (No. 225), 16 atoms in the conventional cell
Cell: a = 6.614 Å
Y ×4 at 0.5000 0.0000 0.5000; neighbours 8 Rh at 2.86 Å, 6 Pb at 3.31 Å, 12 Y at 4.68 Å
Rh ×8 at 0.7500 0.7500 0.2500; neighbours 4 Pb at 2.86 Å, 4 Y at 2.86 Å, 6 Rh at 3.31 Å
Pb ×4 at 0.5000 0.0000 0.0000; neighbours 8 Rh at 2.86 Å, 6 Y at 3.31 Å
Volume 72.3 Å³ per formula unit, formation energy -2.56 eV per formula unit
Same arrangement of atoms: ErRh2Cd, TmPd2Sn, YbNbRu2, ThPd2Sn

Y2RhPb
Space group Amm2 (No. 38), 8 atoms in the conventional cell
Cell: a = 4.320 Å, b = 4.055 Å, c = 11.016 Å
Y ×2 at 0.5000 0.0000 0.1107; neighbours 4 Rh at 3.01 Å, 3 Pb at 3.13 Å, 10 Y at 3.75–4.32 Å
Y ×2 at 0.0000 0.5000 0.9027; neighbours 3 Rh at 2.84–3.35 Å, 4 Pb at 3.08 Å, 10 Y at 3.75–4.32 Å
Rh ×2 at 0.0000 0.5000 0.1601; neighbours 2 Pb at 2.84 Å, 7 Y at 2.84–3.35 Å
Pb ×2 at 0.5000 0.0000 0.8268; neighbours 2 Rh at 2.84 Å, 7 Y at 3.08–3.13 Å
Volume 96.5 Å³ per formula unit, formation energy -2.81 eV per formula unit

PbS
Space group R3m (No. 160), 6 atoms in the conventional cell
Cell: a = 4.168 Å, c = 10.220 Å
Pb ×3 at 0.0000 0.0000 0.0207; neighbours 6 S at 2.93–2.97 Å
S ×3 at 0.3333 0.6667 0.1906; neighbours 6 Pb at 2.93–2.97 Å
Volume 51.3 Å³ per formula unit, formation energy -0.99 eV per formula unit
Same arrangement of atoms: PbSe

PbS
Space group Pnma (No. 62), 8 atoms in the conventional cell
Cell: a = 11.534 Å, b = 4.174 Å, c = 4.221 Å
Pb ×4 at 0.8758 0.2500 0.1120; neighbours 6 S at 2.69–3.41 Å
S ×4 at 0.6434 0.2500 0.0476; neighbours 6 Pb at 2.69–3.41 Å
Volume 50.8 Å³ per formula unit, formation energy -0.98 eV per formula unit